# Mixtures of solids and their lowest-energy products at 0 K (calculated)

Cr2Se3 + Gd2Se3: no products of lower energy found

ReSe2 + Ag: no products of lower energy found

Rh2O3 + 2 Al -> 2 Rh + Al2O3
Formation energies (kJ/mol): Rh2O3 -413.43; Al 0.00; Rh 0.00; Al2O3 -1684.88.
ΔE = 2×(0.00) + 1×(-1684.88) − 1×(-413.43) − 2×(0.00) ≈ -1271 ± 13 kJ/mol

2 Co2S3 + 3 Hf -> 4 Co + 3 HfS2
Formation energies (kJ/mol): Co2S3 -249.6; Hf 0.0; Co 0.0; HfS2 -515.1.
ΔE = 4×(0.0) + 3×(-515.1) − 2×(-249.6) − 3×(0.0) ≈ -1046 ± 40 kJ/mol

3 SnSe + 2 Er -> 3 Sn + Er2Se3
Formation energies (kJ/mol): SnSe -95.64; Er 0.00; Sn 0.00; Er2Se3 -1042.34.
ΔE = 3×(0.00) + 1×(-1042.34) − 3×(-95.64) − 2×(0.00) ≈ -755 ± 30 kJ/mol

2 PbSe + Hf -> 2 Pb + HfSe2
Formation energies (kJ/mol): PbSe -98; Hf 0; Pb 0; HfSe2 -445.
ΔE = 2×(0) + 1×(-445) − 2×(-98) − 1×(0) = -249 ± 18 kJ/mol

LuN + YN: no products of lower energy found

OsS2 + Ru -> Os + RuS2
Formation energies (kJ/mol): OsS2 -139; Ru 0; Os 0; RuS2 -203.
ΔE = 1×(0) + 1×(-203) − 1×(-139) − 1×(0) = -64 ± 13 kJ/mol

FeBr3 + MgBr2: no products of lower energy found

XeF4 + RuF3 -> XeRuF7
Formation energies (kJ/mol): XeF4 -263; RuF3 -636; XeRuF7 -1086.
ΔE = 1×(-1086) − 1×(-263) − 1×(-636) = -187 ± 6 kJ/mol

* * *

YbCl3 + AuCl3: no products of lower energy found
CdTe + 2 Cs → Cd + Cs2Te   −60 ± 4 kcal/mol

* * *

HF + Pd: no products of lower energy found
ScBr3 + W: no products of lower energy found
5 Bi2Se3 + 5 Cs2Se = 2 Cs2Bi4Se7 + 2 Cs3BiSe3   -482 ± 120 kJ/mol

* * *

GaBr3 + SrBr2: no products of lower energy found
5 Tm2Te3 + 10 Y -> 10 TmTe + Y8Te3 + 2 YTe   -164 ± 30 kcal/mol
ZrS2 + Ir: no products of lower energy found
Ho2S3 + Fe: no products of lower energy found
9 EuBr3 + 4 Nd -> 9 EuBr2 + Nd4Br9   -546 ± 18 kcal/mol
SbCl3 + PtCl2: no products of lower energy found
2 USe3 + 3 Zn -> U2Se3 + 3 ZnSe   -90 ± 10 kcal/mol
BBr3 + YbBr3: no products of lower energy found
BaI2 + Li: no products of lower energy found
2 AsI3 + 3 Cd -> 2 As + 3 CdI2   -113 ± 5 kcal/mol